Crystal structures (computed, ±0.05 eV per atom)

CePd2Al
Space group Pnma (No. 62), 16 atoms in the conventional cell
Cell: a = 7.450 Å, b = 6.937 Å, c = 5.842 Å
Ce ×4; neighbours 10 Pd at 3.02–3.77 Å, 5 Al at 3.12–3.68 Å, 4 Ce at 3.88–3.96 Å
Al ×4; neighbours 6 Pd at 2.54–2.64 Å, 5 Ce at 3.12–3.68 Å
Pd ×8; neighbours 3 Al at 2.54–2.64 Å, 4 Pd at 2.76–3.19 Å, 5 Ce at 3.02–3.77 Å
Volume 75.5 Å³ per formula unit, formation energy -3.70 eV per formula unit

---

MgCo4P8O28
Space group P1 (No. 1), 41 atoms in the conventional cell
Cell: a = 6.829 Å, b = 7.902 Å, c = 9.292 Å, α = 88.67 °, β = 71.84 °, γ = 89.68 °
Mg ×1; neighbours 5 O at 1.97–2.19 Å
Co ×1; neighbours 6 O at 1.91–2.04 Å
Co ×1; neighbours 6 O at 1.83–1.92 Å
Co ×1; neighbours 6 O at 1.84–2.19 Å
Co ×1; neighbours 6 O at 1.89–2.26 Å
P ×1; neighbours 4 O at 1.50–1.59 Å
P ×1; neighbours 4 O at 1.50–1.57 Å
P ×1; neighbours 4 O at 1.49–1.59 Å
P ×1; neighbours 4 O at 1.48–1.59 Å
P ×1; neighbours 4 O at 1.50–1.61 Å
P ×1; neighbours 4 O at 1.49–1.61 Å
P ×1; neighbours 4 O at 1.50–1.61 Å
P ×1; neighbours 4 O at 1.49–1.60 Å
O ×1; neighbours 1 P at 1.53 Å, 1 Co at 1.83 Å
O ×1; neighbours 1 P at 1.49 Å, 1 Co at 1.92 Å
O ×1; neighbours 1 P at 1.49 Å, 1 Co at 1.99 Å
O ×1; neighbours 1 P at 1.56 Å, 1 Co at 1.85 Å
O ×1; neighbours 1 P at 1.50 Å, 1 Co at 1.94 Å
O ×1; neighbours 1 P at 1.51 Å, 1 Co at 2.10 Å, 1 Mg at 2.19 Å
O ×1; neighbours 1 P at 1.53 Å, 1 Mg at 2.04 Å, 1 Co at 2.08 Å
O ×1; neighbours 2 P at 1.61 Å
O ×1; neighbours 1 P at 1.54 Å, 1 Mg at 2.03 Å, 1 Co at 2.04 Å
O ×1; neighbours 1 P at 1.51 Å, 1 Co at 1.90 Å
O ×1; neighbours 1 P at 1.52 Å, 1 Co at 1.92 Å
O ×1; neighbours 1 P at 1.53 Å, 1 Co at 1.89 Å
O ×1; neighbours 1 P at 1.52 Å, 1 Mg at 1.97 Å, 1 Co at 2.19 Å
O ×1; neighbours 1 P at 1.50 Å, 1 Co at 1.95 Å
O ×1; neighbours 2 P at 1.57–1.61 Å
O ×1; neighbours 1 P at 1.52 Å, 1 Co at 1.84 Å
O ×1; neighbours 1 P at 1.50 Å, 1 Co at 1.91 Å
O ×1; neighbours 1 P at 1.56 Å, 1 Co at 1.92 Å, 1 Mg at 2.00 Å
O ×1; neighbours 1 P at 1.53 Å, 1 Co at 1.95 Å
O ×1; neighbours 1 P at 1.49 Å, 1 Co at 1.93 Å
O ×1; neighbours 2 P at 1.59 Å
O ×1; neighbours 2 P at 1.59 Å
O ×1; neighbours 1 P at 1.56 Å, 1 Co at 2.26 Å
O ×1; neighbours 1 P at 1.51 Å, 1 Co at 1.87 Å
O ×1; neighbours 1 P at 1.50 Å, 1 Co at 2.04 Å
O ×1; neighbours 1 P at 1.48 Å, 1 Co at 1.99 Å
O ×1; neighbours 1 P at 1.52 Å, 1 Co at 1.84 Å
O ×1; neighbours 1 P at 1.54 Å, 1 Co at 1.88 Å
Volume 476.3 Å³ per formula unit, formation energy -83.05 eV per formula unit

---

CaBPO5
Space group P3_121 (No. 152), 24 atoms in the conventional cell
Cell: a = 6.596 Å, c = 6.695 Å
Ca ×3; neighbours 10 O at 2.31–2.79 Å
B ×3; neighbours 4 O at 1.42–1.51 Å
P ×3; neighbours 4 O at 1.50–1.57 Å
O ×3; neighbours 2 B at 1.42 Å, 2 Ca at 2.71 Å
O ×6; neighbours 1 P at 1.50 Å, 2 Ca at 2.31–2.61 Å
O ×6; neighbours 1 B at 1.51 Å, 1 P at 1.57 Å, 2 Ca at 2.56–2.79 Å
Volume 84.1 Å³ per formula unit, formation energy -24.09 eV per formula unit

---

Ca3CoSe4O12
Space group I4_1/a (No. 88), 80 atoms in the conventional cell
Cell: a = 7.551 Å, c = 22.453 Å
Ca ×8; neighbours 8 O at 2.31–2.88 Å
Ca ×4; neighbours 8 O at 2.39–2.58 Å
Co ×4; neighbours 4 O at 1.97 Å
Se ×16; neighbours 3 O at 1.67–1.72 Å
O ×16; neighbours 1 Se at 1.67 Å, 3 Ca at 2.34–2.88 Å
O ×16; neighbours 1 Se at 1.72 Å, 1 Co at 1.97 Å, 1 Ca at 2.53 Å
O ×16; neighbours 1 Se at 1.68 Å, 2 Ca at 2.31–2.39 Å
Volume 320.1 Å³ per formula unit, formation energy -37.86 eV per formula unit

---

Re3Br7
Space group P-1 (No. 2), 40 atoms in the conventional cell
Cell: a = 9.195 Å, b = 9.517 Å, c = 14.758 Å, α = 96.20 °, β = 93.80 °, γ = 112.52 °
Re ×2; neighbours 3 Re at 2.27–2.71 Å, 4 Br at 2.46–2.90 Å
Re ×2; neighbours 3 Re at 2.27–2.66 Å, 4 Br at 2.46–2.83 Å
Re ×2; neighbours 3 Re at 2.27–2.66 Å, 4 Br at 2.47–2.86 Å
Re ×2; neighbours 3 Re at 2.41–2.59 Å, 4 Br at 2.46–3.05 Å
Re ×2; neighbours 4 Br at 2.40–2.54 Å, 3 Re at 2.41–2.72 Å
Re ×2; neighbours 3 Re at 2.27–2.72 Å, 4 Br at 2.46–2.92 Å
Br ×2; neighbours 1 Re at 2.46 Å
Br ×2; neighbours 2 Re at 2.51–2.53 Å
Br ×2; neighbours 2 Re at 2.48 Å
Br ×2; neighbours 2 Re at 2.52–2.54 Å
Br ×2; neighbours 2 Re at 2.50 Å
Br ×2; neighbours 3 Re at 2.83–3.05 Å
Br ×2; neighbours 1 Re at 2.46 Å
Br ×2; neighbours 1 Re at 2.46 Å
Br ×2; neighbours 1 Re at 2.40 Å
Br ×2; neighbours 2 Re at 2.49 Å
Br ×2; neighbours 1 Re at 2.46 Å
Br ×2; neighbours 2 Re at 2.50–2.51 Å
Br ×2; neighbours 3 Re at 2.54–2.92 Å
Br ×2; neighbours 1 Re at 2.47 Å
Volume 294.4 Å³ per formula unit, formation energy -2.28 eV per formula unit

---

Tl3Cl
Space group Pm-3m (No. 221), 4 atoms in the conventional cell
Cell: a = 4.807 Å
Tl ×3; neighbours 4 Cl at 3.40 Å
Cl ×1; neighbours 12 Tl at 3.40 Å
Volume 111.1 Å³ per formula unit, formation energy -1.26 eV per formula unit

---

LiLuW2O8
Space group P2/c (No. 13), 24 atoms in the conventional cell
Cell: a = 4.944 Å, b = 5.812 Å, c = 10.783 Å, β = 114.69 °
Li ×2; neighbours 4 O at 2.01–2.09 Å
Lu ×2; neighbours 8 O at 2.17–3.05 Å
W ×4; neighbours 6 O at 1.77–2.23 Å
O ×4; neighbours 1 W at 1.79 Å, 1 Lu at 2.19 Å
O ×4; neighbours 1 W at 1.77 Å, 1 Li at 2.09 Å, 1 Lu at 2.29 Å
O ×4; neighbours 2 W at 1.84–2.23 Å, 1 Li at 2.01 Å, 1 Lu at 3.05 Å
O ×4; neighbours 2 W at 1.97–2.07 Å, 1 Lu at 2.17 Å
Volume 140.8 Å³ per formula unit, formation energy -32.46 eV per formula unit

---

Na3AuO3
Space group P4_2/mnm (No. 136), 28 atoms in the conventional cell
Cell: a = 9.402 Å, c = 4.473 Å
Na ×8; neighbours 5 O at 2.25–2.83 Å
Na ×4; neighbours 4 O at 2.25–2.32 Å
Au ×4; neighbours 4 O at 1.98–2.05 Å
O ×4; neighbours 2 Au at 2.05 Å, 4 Na at 2.32–2.55 Å
O ×8; neighbours 1 Au at 1.98 Å, 5 Na at 2.25–2.83 Å
Volume 98.9 Å³ per formula unit, formation energy -8.51 eV per formula unit

---

Crystal structure (±0.7 kcal/mol per atom)

LaSbTe
Space group Pnma (No. 62), 12 atoms in the conventional cell
Cell: a = 19.168 Å, b = 4.357 Å, c = 4.387 Å
La ×4 at 0.1385 0.7500 0.7650; neighbours 5 Te at 3.23–3.34 Å, 4 Sb at 3.40–3.46 Å, 4 La at 4.36–4.39 Å
Sb ×4 at 0.0010 0.7500 0.2750; neighbours 4 Sb at 2.94–3.25 Å, 4 La at 3.40–3.46 Å
Te ×4 at 0.1873 0.2500 0.2641; neighbours 5 La at 3.23–3.34 Å
Volume 91.6 Å³ per formula unit, formation energy -102 kcal/mol